Crystal structure (computed, from a machine-learned potential, ±3 kJ/mol per atom)

### MgSn2O4
Space group P1 (No. 1), 42 atoms in the conventional cell
Cell: a = 6.032 Å, b = 6.194 Å, c = 18.171 Å, α = 83.79 °, β = 86.94 °, γ = 62.86 °
Mg ×1 at 0.0475 0.2891 0.9839; neighbours 4 O at 1.96–2.15 Å
Mg ×1 at 0.6906 0.3647 0.5912; neighbours 4 O at 1.91–2.02 Å
Mg ×1 at 0.3717 0.5894 0.0203; neighbours 6 O at 2.00–2.24 Å
Mg ×1 at 0.7020 0.8339 0.2615; neighbours 4 O at 1.97–2.06 Å
Mg ×1 at 0.1443 0.1758 0.7120; neighbours 5 O at 2.00–2.18 Å
Mg ×1 at 0.7175 0.4523 0.4207; neighbours 4 O at 1.96–2.03 Å
Sn ×1 at 0.1197 0.6655 0.8436; neighbours 4 O at 1.98–2.06 Å, 1 Sn at 2.78 Å
Sn ×1 at 0.5031 0.7689 0.8781; neighbours 4 O at 1.99–2.67 Å, 1 Sn at 2.78 Å
Sn ×1 at 0.6607 0.9238 0.4776; neighbours 5 O at 2.08–2.33 Å
Sn ×1 at 0.6463 0.2161 0.7869; neighbours 4 O at 2.11–2.34 Å
Sn ×1 at 0.8030 0.7225 0.6880; neighbours 4 O at 2.13–2.81 Å
Sn ×1 at 0.1935 0.9221 0.5298; neighbours 5 O at 2.02–2.36 Å
Sn ×1 at 0.7009 0.3749 0.1658; neighbours 6 O at 2.02–2.13 Å
Sn ×1 at 0.1802 0.4229 0.5012; neighbours 6 O at 2.04–2.19 Å
Sn ×1 at 0.1995 0.8796 0.1620; neighbours 6 O at 2.02–2.14 Å
Sn ×1 at 0.1868 0.9609 0.3494; neighbours 4 O at 2.14–2.58 Å
Sn ×1 at 0.2023 0.3817 0.1673; neighbours 6 O at 2.03–2.11 Å
Sn ×1 at 0.6780 0.8952 0.0175; neighbours 6 O at 2.21–2.72 Å
O ×1 at 0.2011 0.4986 0.9468; neighbours 2 Mg at 1.96–2.00 Å, 1 Sn at 2.01 Å
O ×1 at 0.7479 0.3953 0.6911; neighbours 2 Mg at 1.91–2.18 Å, 2 Sn at 2.17–2.19 Å
O ×1 at 0.3085 0.9575 0.9690; neighbours 2 Mg at 1.97–2.24 Å, 2 Sn at 2.11–2.29 Å
O ×1 at 0.6987 0.5269 0.9668; neighbours 2 Mg at 1.96–2.04 Å, 2 Sn at 2.08–2.50 Å
O ×1 at 0.5053 0.9952 0.7449; neighbours 1 Mg at 2.03 Å, 3 Sn at 2.13–2.67 Å
O ×1 at 0.8024 0.5544 0.5137; neighbours 2 Mg at 2.02 Å, 2 Sn at 2.05–2.08 Å
O ×1 at 0.0355 0.4782 0.7779; neighbours 2 Sn at 1.98–2.17 Å, 1 Mg at 2.16 Å
O ×1 at 0.7617 0.8848 0.8770; neighbours 4 Sn at 1.99–2.58 Å
O ×1 at 0.8254 0.0442 0.5512; neighbours 1 Mg at 1.98 Å, 2 Sn at 2.02–2.09 Å
O ×1 at 0.0487 0.7730 0.4439; neighbours 4 Sn at 2.11–2.30 Å
O ×1 at 0.0128 0.9569 0.7639; neighbours 1 Mg at 2.00 Å, 3 Sn at 2.06–2.81 Å
O ×1 at 0.3253 0.5652 0.5696; neighbours 1 Mg at 2.01 Å, 2 Sn at 2.04 Å
O ×1 at 0.0776 0.2229 0.4285; neighbours 1 Mg at 1.98 Å, 3 Sn at 2.14–2.36 Å
O ×1 at 0.8678 0.0291 0.2180; neighbours 1 Mg at 1.97 Å, 2 Sn at 2.05 Å
O ×1 at 0.5915 0.7924 0.3694; neighbours 2 Mg at 2.02–2.06 Å, 2 Sn at 2.21–2.33 Å
O ×1 at 0.1837 0.1834 0.5928; neighbours 2 Sn at 2.06–2.10 Å, 1 Mg at 2.16 Å
O ×1 at 0.0358 0.2334 0.1023; neighbours 3 Sn at 2.11–2.14 Å, 1 Mg at 2.15 Å
O ×1 at 0.8815 0.5007 0.2271; neighbours 1 Mg at 2.00 Å, 2 Sn at 2.03 Å
O ×1 at 0.4997 0.2940 0.4381; neighbours 1 Mg at 1.96 Å, 2 Sn at 2.06–2.10 Å
O ×1 at 0.3570 0.0374 0.2213; neighbours 1 Mg at 2.01 Å, 3 Sn at 2.05–2.58 Å
O ×1 at 0.0793 0.7029 0.0999; neighbours 3 Sn at 2.02–2.63 Å, 1 Mg at 2.12 Å
O ×1 at 0.3692 0.5358 0.2263; neighbours 3 Sn at 2.07–2.13 Å
O ×1 at 0.5053 0.2830 0.0991; neighbours 3 Sn at 2.02–2.72 Å, 1 Mg at 2.11 Å
O ×1 at 0.5314 0.7163 0.1048; neighbours 3 Sn at 2.07–2.21 Å, 1 Mg at 2.24 Å
Volume 100.1 Å³ per formula unit, formation energy -1305 kJ/mol


Crystal structures (±0.05 eV per atom)

### Mg2Sn3O8
Space group P6_3mc (No. 186), 26 atoms in the conventional cell
Cell: a = 6.207 Å, c = 9.273 Å
Mg ×2; neighbours 6 O at 2.05–2.17 Å
Mg ×2; neighbours 4 O at 2.01–2.05 Å
Sn ×6; neighbours 6 O at 2.03–2.13 Å
O ×6; neighbours 2 Sn at 2.03 Å, 1 Mg at 2.05 Å
O ×6; neighbours 2 Mg at 2.01–2.17 Å, 2 Sn at 2.08 Å
O ×2; neighbours 3 Sn at 2.06 Å
O ×2; neighbours 1 Mg at 2.05 Å, 3 Sn at 2.13 Å
Volume 154.7 Å³ per formula unit, formation energy -29.62 eV per formula unit

### SrZrO3
Space group Pnma (No. 62), 20 atoms in the conventional cell
Cell: a = 5.812 Å, b = 8.172 Å, c = 5.768 Å
Sr ×4; neighbours 10 O at 2.51–3.29 Å
Zr ×4; neighbours 6 O at 2.09 Å
O ×8; neighbours 2 Zr at 2.09 Å, 3 Sr at 2.54–2.89 Å
O ×4; neighbours 2 Zr at 2.09 Å, 4 Sr at 2.51–3.29 Å
Volume 68.5 Å³ per formula unit, formation energy -18.34 eV per formula unit

### SnAs
Space group Fm-3m (No. 225), 8 atoms in the conventional cell
Cell: a = 5.697 Å
Sn ×4; neighbours 6 As at 2.85 Å
As ×4; neighbours 6 Sn at 2.85 Å
Volume 46.2 Å³ per formula unit, formation energy -0.16 eV per formula unit

### Tm2RuCo
Space group Fm-3m (No. 225), 16 atoms in the conventional cell
Cell: a = 6.619 Å
Tm ×8; neighbours 4 Ru at 2.87 Å, 4 Co at 2.87 Å, 18 Tm at 3.31–4.68 Å
Co ×4; neighbours 8 Tm at 2.87 Å, 6 Ru at 3.31 Å
Ru ×4; neighbours 8 Tm at 2.87 Å, 6 Co at 3.31 Å
Volume 72.5 Å³ per formula unit, formation energy -1.24 eV per formula unit